Crystal structures (computed, ±1.2 kcal/mol per atom)

Sr6Fe2Ru2O11
Space group C2 (No. 5), 42 atoms in the conventional cell
Cell: a = 5.370 Å, b = 20.582 Å, c = 5.377 Å, β = 93.03 °
Sr ×4; neighbours 9 O at 2.58–2.82 Å
Sr ×4; neighbours 8 O at 2.46–2.79 Å
Sr ×4; neighbours 7 O at 2.46–2.74 Å
Fe ×4; neighbours 5 O at 1.82–1.99 Å
Ru ×4; neighbours 4 O at 1.94–2.04 Å
O ×2; neighbours 2 Ru at 1.96 Å, 4 Sr at 2.62–2.75 Å
O ×2; neighbours 2 Ru at 1.94 Å, 4 Sr at 2.68–2.72 Å
O ×2; neighbours 2 Fe at 1.95 Å, 4 Sr at 2.61–2.67 Å
O ×2; neighbours 2 Fe at 1.95 Å, 4 Sr at 2.62–2.66 Å
O ×4; neighbours 1 Ru at 2.04 Å, 5 Sr at 2.46–2.74 Å
O ×4; neighbours 1 Fe at 1.99 Å, 5 Sr at 2.46–2.79 Å
O ×4; neighbours 1 Fe at 1.98 Å, 1 Ru at 2.02 Å, 4 Sr at 2.58–2.82 Å
O ×2; neighbours 2 Fe at 1.82 Å, 4 Sr at 2.63–2.69 Å
Volume 296.7 Å³ per formula unit, formation energy -1103 kcal/mol

Gd2Rh3Al9
Space group Cmcm (No. 63), 56 atoms in the conventional cell
Cell: a = 12.937 Å, b = 7.573 Å, c = 9.462 Å
Gd ×8; neighbours 11 Al at 3.03–3.13 Å, 6 Rh at 3.40–3.46 Å, 3 Gd at 4.18–4.42 Å
Al ×4; neighbours 2 Rh at 2.56 Å, 6 Al at 2.75 Å, 2 Gd at 3.07 Å
Al ×16; neighbours 3 Rh at 2.54–2.61 Å, 5 Al at 2.75–2.91 Å, 3 Gd at 3.04–3.06 Å
Al ×8; neighbours 3 Rh at 2.57–2.59 Å, 5 Al at 2.69–2.88 Å, 2 Gd at 3.10 Å
Al ×8; neighbours 2 Rh at 2.55 Å, 6 Al at 2.72–2.88 Å, 2 Gd at 3.03–3.13 Å
Rh ×8; neighbours 8 Al at 2.54–2.61 Å, 4 Gd at 3.44–3.46 Å
Rh ×4; neighbours 8 Al at 2.56–2.61 Å, 4 Gd at 3.40 Å
Volume 231.7 Å³ per formula unit, formation energy -277 kcal/mol

RbBi
Space group P4/mmm (No. 123), 2 atoms in the conventional cell
Cell: a = 4.833 Å, c = 3.332 Å
Rb ×1; neighbours 6 Rb at 3.33–4.83 Å, 8 Bi at 3.80 Å
Bi ×1; neighbours 2 Bi at 3.33 Å, 8 Rb at 3.80 Å
Volume 77.8 Å³ per formula unit, formation energy -13 kcal/mol